# Crystal structures (computed, from a machine-learned potential, ±1.2 kcal/mol per atom)

### Li2MgPb
Space group F-43m (No. 216), 16 atoms in the conventional cell
Cell: a = 6.795 Å
Li ×4; neighbours 4 Li at 2.94 Å, 4 Mg at 2.94 Å, 6 Pb at 3.40 Å
Li ×4; neighbours 4 Pb at 2.94 Å, 4 Li at 2.94 Å
Mg ×4; neighbours 4 Li at 2.94 Å, 4 Pb at 2.94 Å
Pb ×4; neighbours 10 Li at 2.94–3.40 Å, 4 Mg at 2.94 Å
Volume 78.4 Å³ per formula unit, formation energy -31 kcal/mol
Same arrangement of atoms: AuRe2Se, Li2AgAl

---

### Zn3Cr6Fe4O24
Space group P1 (No. 1), 37 atoms in the conventional cell
Cell: a = 6.633 Å, b = 7.987 Å, c = 9.664 Å, α = 105.22 °, β = 105.65 °, γ = 103.22 °
Zn ×1; neighbours 5 O at 2.02–2.23 Å
Zn ×1; neighbours 5 O at 1.99–2.11 Å
Zn ×1; neighbours 5 O at 1.99–2.11 Å
Cr ×1; neighbours 4 O at 1.68–1.79 Å
Cr ×1; neighbours 4 O at 1.68–1.80 Å
Cr ×1; neighbours 4 O at 1.62–1.76 Å
Cr ×1; neighbours 4 O at 1.63–1.69 Å
Cr ×1; neighbours 4 O at 1.62–1.76 Å
Cr ×1; neighbours 4 O at 1.63–1.69 Å
Fe ×1; neighbours 6 O at 1.95–2.04 Å
Fe ×1; neighbours 6 O at 1.95–2.04 Å
Fe ×1; neighbours 6 O at 1.88–2.12 Å
Fe ×1; neighbours 6 O at 1.88–2.10 Å
O ×1; neighbours 1 Cr at 1.62 Å, 1 Zn at 2.08 Å
O ×1; neighbours 1 Cr at 1.62 Å, 1 Zn at 2.05 Å
O ×1; neighbours 1 Cr at 1.69 Å, 2 Zn at 2.03–2.23 Å
O ×1; neighbours 1 Cr at 1.65 Å, 1 Zn at 2.00 Å
O ×1; neighbours 1 Cr at 1.79 Å, 1 Fe at 2.00 Å, 1 Zn at 2.03 Å
O ×1; neighbours 1 Cr at 1.80 Å, 1 Fe at 2.00 Å, 1 Zn at 2.02 Å
O ×1; neighbours 1 Cr at 1.76 Å, 2 Fe at 2.01 Å
O ×1; neighbours 1 Cr at 1.76 Å, 2 Fe at 2.00–2.02 Å
O ×1; neighbours 1 Cr at 1.69 Å, 1 Fe at 2.08 Å, 1 Zn at 2.11 Å
O ×1; neighbours 1 Cr at 1.69 Å, 1 Fe at 2.07 Å, 1 Zn at 2.11 Å
O ×1; neighbours 1 Cr at 1.75 Å, 1 Zn at 1.99 Å, 1 Fe at 2.04 Å
O ×1; neighbours 1 Cr at 1.75 Å, 1 Zn at 1.99 Å, 1 Fe at 2.04 Å
O ×1; neighbours 1 Cr at 1.74 Å, 1 Fe at 1.95 Å, 1 Zn at 2.02 Å
O ×1; neighbours 1 Cr at 1.72 Å, 2 Fe at 2.01–2.10 Å
O ×1; neighbours 1 Cr at 1.72 Å, 2 Fe at 2.02–2.12 Å
O ×1; neighbours 1 Cr at 1.63 Å, 1 Fe at 2.00 Å
O ×1; neighbours 1 Cr at 1.63 Å, 1 Fe at 2.01 Å
O ×1; neighbours 1 Cr at 1.68 Å, 1 Fe at 1.88 Å
O ×1; neighbours 1 Cr at 1.68 Å, 1 Fe at 1.88 Å
O ×1; neighbours 1 Cr at 1.76 Å, 1 Fe at 1.93 Å, 1 Zn at 2.06 Å
O ×1; neighbours 1 Cr at 1.77 Å, 1 Fe at 1.93 Å, 1 Zn at 2.06 Å
O ×1; neighbours 1 Cr at 1.63 Å, 1 Fe at 2.00 Å
O ×1; neighbours 1 Cr at 1.63 Å, 1 Fe at 2.00 Å
O ×1; neighbours 1 Cr at 1.74 Å, 1 Fe at 1.95 Å, 1 Zn at 2.02 Å
Volume 450.3 Å³ per formula unit, formation energy -1442 kcal/mol

---

### NaAgS2O4
Space group Pc (No. 7), 32 atoms in the conventional cell
Cell: a = 7.872 Å, b = 8.437 Å, c = 7.802 Å, β = 90.97 °
Na ×2; neighbours 7 O at 2.33–2.87 Å
Na ×2; neighbours 8 O at 2.32–2.95 Å
Ag ×2; neighbours 2 O at 1.93–2.07 Å, 2 S at 2.36 Å
Ag ×2; neighbours 1 O at 2.06 Å, 3 S at 2.39–3.18 Å
S ×2; neighbours 1 S at 2.11 Å, 3 Ag at 2.36–3.18 Å
S ×2; neighbours 1 S at 2.07 Å, 2 Ag at 2.37–2.69 Å
S ×2; neighbours 3 O at 1.44 Å, 1 S at 2.11 Å
S ×2; neighbours 3 O at 1.44–1.52 Å, 1 S at 2.07 Å
O ×2; neighbours 1 S at 1.46 Å, 2 Na at 2.37–2.68 Å
O ×2; neighbours 1 S at 1.44 Å, 2 Na at 2.37–2.95 Å
O ×2; neighbours 1 S at 1.45 Å, 3 Na at 2.33–2.87 Å
O ×2; neighbours 1 S at 1.44 Å, 2 Na at 2.36–2.77 Å
O ×2; neighbours 1 S at 1.44 Å, 2 Na at 2.32–2.63 Å
O ×2; neighbours 1 S at 1.52 Å, 1 Ag at 2.07 Å, 1 Na at 2.82 Å
O ×2; neighbours 1 Ag at 1.93 Å, 1 Na at 2.42 Å
O ×2; neighbours 1 Ag at 2.06 Å, 2 Na at 2.32–2.42 Å
Volume 129.5 Å³ per formula unit, formation energy -154 kcal/mol

---

### NH
Space group P-1 (No. 2), 32 atoms in the conventional cell
Cell: a = 6.236 Å, b = 6.940 Å, c = 7.056 Å, α = 67.07 °, β = 77.35 °, γ = 73.82 °
H ×2; neighbours 1 N at 1.02 Å
H ×2; neighbours 1 N at 1.02 Å
H ×2; neighbours 1 N at 1.01 Å
H ×2; neighbours 1 N at 1.02 Å
H ×2; neighbours 1 N at 1.01 Å
H ×2; neighbours 1 N at 1.02 Å
H ×2; neighbours 1 N at 1.02 Å
H ×2; neighbours 1 N at 1.02 Å
N ×2; neighbours 1 H at 1.02 Å, 2 N at 1.42 Å
N ×2; neighbours 2 N at 1.25–1.34 Å
N ×2; neighbours 2 N at 1.27–1.31 Å
N ×2; neighbours 2 H at 1.02 Å, 1 N at 1.42 Å
N ×2; neighbours 1 H at 1.01 Å, 2 N at 1.31–1.43 Å
N ×2; neighbours 2 H at 1.01 Å, 1 N at 1.34 Å
N ×2; neighbours 1 H at 1.02 Å, 1 N at 1.25 Å
N ×2; neighbours 1 H at 1.02 Å, 1 N at 1.27 Å
Volume 16.7 Å³ per formula unit, formation energy 12 kcal/mol

* * *

# Crystal structures (±0.05 eV per atom)

### Na6Zr2Si4O17
Space group P1 (No. 1), 29 atoms in the conventional cell
Cell: a = 5.294 Å, b = 5.441 Å, c = 13.826 Å, α = 92.91 °, β = 93.43 °, γ = 118.44 °
Na ×1 at 0.1784 0.8367 0.9019
Na ×1 at 0.8331 0.1981 0.1024
Na ×1 at 0.5011 0.4887 0.7573
Na ×1 at 0.4796 0.4676 0.2484
Na ×1 at 0.8138 0.1302 0.6030
Na ×1 at 0.2090 0.8153 0.3947
Zr ×1 at 0.5101 0.5185 0.9999
Zr ×1 at 0.4889 0.4640 0.5164
Si ×1 at 0.1799 0.8417 0.6394
Si ×1 at 0.8356 0.1825 0.3652
Si ×1 at 0.8218 0.1392 0.8731
Si ×1 at 0.1953 0.8973 0.1259
O ×1 at 0.7291 0.1513 0.7598
O ×1 at 0.3025 0.9154 0.2411
O ×1 at 0.7267 0.8220 0.9037
O ×1 at 0.1714 0.3235 0.8916
O ×1 at 0.2845 0.2118 0.0945
O ×1 at 0.8483 0.7068 0.1099
O ×1 at 0.2821 0.8324 0.7521
O ×1 at 0.7633 0.2489 0.2574
O ×1 at 0.8302 0.6505 0.6251
O ×1 at 0.2772 0.1624 0.6110
O ×1 at 0.1796 0.3591 0.3960
O ×1 at 0.7348 0.8399 0.3568
O ×1 at 0.6814 0.2774 0.9454
O ×1 at 0.3431 0.7625 0.0567
O ×1 at 0.3267 0.7122 0.5675
O ×1 at 0.6490 0.2290 0.4460
O ×1 at 0.8234 0.8151 0.4582
Volume 348.2 Å³ per formula unit, formation energy -77.11 eV per formula unit

---

### Ba2LaIrO6
Space group C2/m (No. 12), 20 atoms in the conventional cell
Cell: a = 10.414 Å, b = 6.009 Å, c = 6.083 Å, β = 125.32 °
Ba ×4 at 0.7523 0.5000 0.2556
La ×2 at 0.5000 0.0000 0.0000
Ir ×2 at 0.0000 0.0000 0.5000
O ×8 at 0.0272 0.2305 0.3003
O ×4 at 0.7733 0.0000 0.2221
Volume 155.3 Å³ per formula unit, formation energy -25.38 eV per formula unit

---

### FeTiN2
Space group P6_3/mmc (No. 194), 8 atoms in the conventional cell
Cell: a = 2.951 Å, c = 10.039 Å
Ti ×2 at 0.6667 0.3333 0.2500
Fe ×2 at 0.0000 0.0000 0.0000
N ×4 at 0.6667 0.3333 0.8739
Volume 37.9 Å³ per formula unit, formation energy -2.85 eV per formula unit